## Crystal structures (calculated, ±0.05 eV/atom)

### Tm3Sn
Space group I4/mmm (No. 139), 8 atoms in the conventional cell
Cell: a = 4.544 Å, c = 10.231 Å
Tm ×4 at 0.5000 0.0000 0.7500; neighbours 12 Tm at 3.21–4.54 Å, 4 Sn at 3.42 Å
Tm ×2 at 0.0000 0.0000 0.5000; neighbours 4 Sn at 3.21 Å, 12 Tm at 3.42–4.54 Å
Sn ×2 at 0.0000 0.0000 0.0000; neighbours 12 Tm at 3.21–3.42 Å
Volume 105.6 Å³ per formula unit, formation energy -0.462 eV/atom
Same arrangement of atoms: Ho3P

### TmSn2
Space group Cmcm (No. 63), 12 atoms in the conventional cell
Cell: a = 4.341 Å, b = 15.961 Å, c = 4.264 Å
Tm ×4 at 0.0000 0.0984 0.7500; neighbours 10 Sn at 3.09–3.38 Å, 6 Tm at 3.80–4.34 Å
Sn ×4 at 0.0000 0.4358 0.7500; neighbours 2 Sn at 2.96 Å, 6 Tm at 3.09–3.38 Å
Sn ×4 at 0.5000 0.2483 0.7500; neighbours 4 Sn at 3.04 Å, 4 Tm at 3.23–3.25 Å
Volume 73.9 Å³ per formula unit, formation energy -0.674 eV/atom